Crystal structures (calculated, ±0.03 eV/atom)

### NbSeI
Space group Imm2 (No. 44), 24 atoms in the conventional cell
Cell: a = 7.490 Å, b = 7.796 Å, c = 10.609 Å
Nb ×4 at 0.8134 0.5000 0.4039; neighbours 3 Se at 2.54–2.56 Å, 1 Nb at 2.79 Å, 3 I at 3.00 Å
Nb ×4 at 0.0000 0.2880 0.5940; neighbours 3 Se at 2.50–2.53 Å, 3 I at 2.95–3.01 Å
Se ×4 at 0.0000 0.7694 0.3620; neighbours 3 Nb at 2.50–2.56 Å
Se ×4 at 0.7525 0.5000 0.6398; neighbours 3 Nb at 2.53 Å
I ×4 at 0.2481 0.5000 0.1247; neighbours 3 Nb at 2.95–3.00 Å
I ×4 at 0.5000 0.7383 0.3756; neighbours 3 Nb at 3.01 Å
Volume 77.4 Å³ per formula unit, formation energy -0.890 eV/atom

### NbTe2Se2I6
Space group P-1 (No. 2), 44 atoms in the conventional cell
Cell: a = 10.680 Å, b = 11.660 Å, c = 14.781 Å, α = 98.14 °, β = 95.62 °, γ = 115.69 °
Nb ×2 at 0.6701 0.4134 0.2498; neighbours 4 Se at 2.61 Å, 2 I at 2.94 Å
Nb ×2 at 0.5378 0.4885 0.7505; neighbours 4 Se at 2.60 Å, 2 I at 2.93 Å
Te ×2 at 0.4641 0.2171 0.7410; neighbours 4 I at 2.74–3.24 Å
Te ×2 at 0.6004 0.1440 0.2485; neighbours 4 I at 2.75–3.24 Å
Te ×2 at 0.9663 0.5772 0.2524; neighbours 4 I at 2.74–3.23 Å
Te ×2 at 0.8354 0.6519 0.7591; neighbours 4 I at 2.74–3.25 Å
Se ×2 at 0.6248 0.5362 0.1259; neighbours 1 Se at 2.31 Å, 2 Nb at 2.60 Å
Se ×2 at 0.5050 0.3876 0.3724; neighbours 1 Se at 2.31 Å, 2 Nb at 2.60 Å
Se ×2 at 0.4491 0.3285 0.1193; neighbours 1 Se at 2.31 Å, 2 Nb at 2.61 Å
Se ×2 at 0.6820 0.5953 0.3806; neighbours 1 Se at 2.31 Å, 2 Nb at 2.61 Å
I ×2 at 0.7099 0.8735 0.1337; neighbours 1 Te at 2.74 Å
I ×2 at 0.9381 0.2108 0.6033; neighbours 1 Te at 2.76 Å
I ×2 at 0.1332 0.1911 0.3670; neighbours 1 Te at 2.74 Å
I ×2 at 0.8570 0.3769 0.3906; neighbours 1 Nb at 2.94 Å, 2 Te at 3.18–3.23 Å
I ×2 at 0.9892 0.7125 0.1124; neighbours 1 Te at 2.74 Å
I ×2 at 0.2112 0.6939 0.8910; neighbours 1 Nb at 2.94 Å, 2 Te at 3.19–3.24 Å
I ×2 at 0.2489 0.0696 0.5883; neighbours 1 Te at 2.79 Å
I ×2 at 0.5472 0.9298 0.6105; neighbours 1 Te at 2.75 Å
I ×2 at 0.3753 0.9890 0.1075; neighbours 1 Te at 2.75 Å
I ×2 at 0.7148 0.4385 0.8884; neighbours 1 Nb at 2.93 Å, 2 Te at 3.14–3.25 Å
I ×2 at 0.9313 0.8571 0.9126; neighbours 1 Te at 2.79 Å
I ×2 at 0.6656 0.3900 0.6115; neighbours 1 Nb at 2.94 Å, 2 Te at 3.15–3.24 Å
Volume 403.9 Å³ per formula unit, formation energy -0.364 eV/atom

### Nb4Te17I4
Space group C2/c (No. 15), 100 atoms in the conventional cell
Cell: a = 15.927 Å, b = 8.083 Å, c = 26.562 Å, β = 103.84 °
Nb ×8 at 0.6909 0.7834 0.9423; neighbours 8 Te at 2.81–2.97 Å, 2 Nb at 3.14–3.24 Å
Nb ×8 at 0.5773 0.1999 0.3283; neighbours 8 Te at 2.76–2.97 Å, 1 Nb at 3.14 Å
Te ×8 at 0.5604 0.9688 0.4066; neighbours 1 Te at 2.75 Å, 2 Nb at 2.86–2.88 Å
Te ×8 at 0.6257 0.7077 0.0303; neighbours 1 Te at 2.79 Å, 2 Nb at 2.84 Å
Te ×8 at 0.7703 0.8859 0.1460; neighbours 1 Te at 2.76 Å, 2 Nb at 2.80–2.91 Å
Te ×8 at 0.7962 0.4610 0.1340; neighbours 1 Te at 2.75 Å, 2 Nb at 2.80–2.94 Å
Te ×8 at 0.6013 0.2117 0.2247; neighbours 1 Te at 2.86 Å, 2 Nb at 2.86 Å, 1 I at 3.13 Å
Te ×8 at 0.7201 0.5282 0.4905; neighbours 1 Te at 2.79 Å, 2 Nb at 2.81 Å
Te ×8 at 0.5759 0.5555 0.3222; neighbours 2 Te at 2.76–2.78 Å, 1 Nb at 2.88 Å
Te ×4 at 0.5000 0.0533 0.7500; neighbours 2 Te at 2.86 Å, 2 Nb at 2.97 Å
Te ×8 at 0.4763 0.3891 0.0989; neighbours 2 Nb at 2.76–2.97 Å, 1 Te at 2.78 Å, 1 I at 3.31 Å
I ×8 at 0.6044 0.1378 0.0532; neighbours 1 Te at 3.31 Å
I ×8 at 0.6502 0.5793 0.2084; neighbours 1 Te at 3.13 Å
Volume 830.0 Å³ per formula unit, formation energy -0.362 eV/atom

### Nb3TeI7
Space group P3m1 (No. 156), 11 atoms in the conventional cell
Cell: a = 7.608 Å, c = 6.871 Å
Nb ×3 at 0.2664 0.1332 0.4996; neighbours 1 Te at 2.71 Å, 5 I at 2.74–3.01 Å
Te ×1 at 0.0000 0.0000 0.1996; neighbours 3 Nb at 2.71 Å
I ×3 at 0.6607 0.8303 0.7651; neighbours 2 Nb at 2.74 Å
I ×3 at 0.4983 0.9966 0.2747; neighbours 2 Nb at 2.90 Å
I ×1 at 0.6667 0.3333 0.7122; neighbours 3 Nb at 3.01 Å
Volume 344.4 Å³ per formula unit, formation energy -0.665 eV/atom


### Nb2Te6I
Space group P2_1/c (No. 14), 36 atoms in the conventional cell
Cell: a = 9.135 Å, b = 13.261 Å, c = 9.598 Å, β = 111.85 °
Nb ×4 at 0.8247 0.9935 0.3701
Nb ×4 at 0.4748 0.9747 0.1320
Te ×4 at 0.7594 0.8979 0.0883
Te ×4 at 0.6255 0.8062 0.2752
Te ×4 at 0.0446 0.8317 0.4644
Te ×4 at 0.9144 0.9060 0.6604
Te ×4 at 0.5445 0.0693 0.4127
Te ×4 at 0.6522 0.1456 0.1412
I ×4 at 0.1859 0.9149 0.1565
Volume 269.8 Å³ per formula unit, formation energy -0.455 eV/atom

### NdI2
Space group I4/mmm (No. 139), 6 atoms in the conventional cell
Cell: a = 3.839 Å, c = 13.688 Å
Nd ×2 at 0.0000 0.0000 0.0000
I ×4 at 0.0000 0.0000 0.6354
Volume 100.9 Å³ per formula unit, formation energy -1.511 eV/atom